Relaxed crystal structures (calculated, from a machine-learned potential, ±5 kJ/mol per atom)

Ba2CaI6
Space group P2_1/c (No. 14), 36 atoms in the conventional cell
Cell: a = 9.606 Å, b = 18.625 Å, c = 10.508 Å, β = 121.30 °
Ba ×4 at 0.2663 0.5758 0.2431; neighbours 8 I at 3.40–3.71 Å
Ba ×4 at 0.7742 0.7412 0.2573; neighbours 7 I at 3.29–3.76 Å
Ca ×4 at 0.8234 0.4144 0.2874; neighbours 6 I at 3.05–3.30 Å
I ×4 at 0.9515 0.5757 0.3467; neighbours 2 Ca at 3.18–3.30 Å, 2 Ba at 3.41–3.71 Å
I ×4 at 0.9469 0.9135 0.3514; neighbours 1 Ca at 3.22 Å, 3 Ba at 3.49–3.64 Å
I ×4 at 0.5582 0.4366 0.3657; neighbours 1 Ca at 3.08 Å, 2 Ba at 3.54 Å
I ×4 at 0.9322 0.2515 0.3523; neighbours 1 Ca at 3.17 Å, 3 Ba at 3.56–3.66 Å
I ×4 at 0.5530 0.1050 0.4632; neighbours 1 Ca at 3.05 Å, 2 Ba at 3.45–3.76 Å
I ×4 at 0.5529 0.7063 0.4080; neighbours 3 Ba at 3.29–3.40 Å
Volume 401.6 Å³ per formula unit, formation energy -1704 kJ/mol

Li10Pb3
Space group P-43m (No. 215), 52 atoms in the conventional cell
Cell: a = 10.004 Å
Li ×4 at 0.6210 0.6210 0.6210; neighbours 3 Li at 2.83 Å, 3 Pb at 2.93 Å
Li ×4 at 0.1062 0.1062 0.1062; neighbours 9 Li at 2.95–3.07 Å
Li ×4 at 0.3128 0.3128 0.3128; neighbours 3 Pb at 2.78 Å, 6 Li at 2.91–3.09 Å
Li ×4 at 0.8080 0.8080 0.8080; neighbours 6 Li at 2.75–3.19 Å, 3 Pb at 2.86 Å
Li ×6 at 0.8468 0.5000 0.5000; neighbours 9 Li at 2.83–3.15 Å, 4 Pb at 3.19 Å
Li ×6 at 0.3595 0.0000 0.0000; neighbours 9 Li at 2.81–3.19 Å, 4 Pb at 2.85–3.07 Å
Li ×12 at 0.3147 0.3147 0.0218; neighbours 7 Li at 2.75–3.19 Å, 4 Pb at 2.93 Å
Pb ×12 at 0.8163 0.8163 0.5227; neighbours 11 Li at 2.78–3.19 Å
Volume 250.3 Å³ per formula unit, formation energy -306 kJ/mol

ScCr6Ge6
Space group P6/mmm (No. 191), 13 atoms in the conventional cell
Cell: a = 5.072 Å, c = 8.220 Å
Sc ×1 at 0.0000 0.0000 0.0000; neighbours 8 Ge at 2.83–2.93 Å, 12 Cr at 3.26 Å
Cr ×6 at 0.5000 0.5000 0.7512; neighbours 6 Ge at 2.51–2.65 Å, 4 Cr at 2.54 Å, 2 Sc at 3.26 Å
Ge ×2 at 0.6667 0.3333 0.0000; neighbours 6 Cr at 2.51 Å, 3 Sc at 2.93 Å
Ge ×2 at 0.6667 0.3333 0.5000; neighbours 6 Cr at 2.53 Å
Ge ×2 at 0.0000 0.0000 0.6562; neighbours 1 Ge at 2.57 Å, 6 Cr at 2.65 Å, 1 Sc at 2.83 Å
Volume 183.1 Å³ per formula unit, formation energy -280 kJ/mol

K3Os
Space group I4/mmm (No. 139), 8 atoms in the conventional cell
Cell: a = 5.971 Å, c = 8.220 Å
K ×4 at 0.5000 0.0000 0.7500; neighbours 4 Os at 3.62 Å, 10 K at 3.62–4.22 Å
K ×2 at 0.0000 0.0000 0.5000; neighbours 8 K at 3.62 Å, 6 Os at 4.11–4.22 Å
Os ×2 at 0.5000 0.5000 0.5000; neighbours 14 K at 3.62–4.22 Å
Volume 146.5 Å³ per formula unit, formation energy 545 kJ/mol

Relaxed crystal structure (±1.2 kcal/mol per atom)

### Ti2MoOs
Space group Fm-3m (No. 225), 16 atoms in the conventional cell
Cell: a = 6.216 Å
Ti ×8 at 0.2500 0.7500 0.7500
Mo ×4 at 0.5000 0.0000 0.0000
Os ×4 at 0.5000 0.5000 0.0000
Volume 60.1 Å³ per formula unit, formation energy -31 kcal/mol
Same arrangement of atoms: Pd2AuCd, NaAg2Sn, Zr2TcAu, MnTc2Sb